## Polymorphs of LiMnAs (calculated, from a machine-learned potential, ±1.9 kJ/mol)

a) F-43m, 55.4 Å³ per formula unit, relative energy 7.1 kJ/mol; a = 6.052 Å
   Li (0.000, 0.500, 0.000): 4 As at 2.62 Å, 6 Mn at 3.03 Å
   Mn (0.000, 0.000, 0.000): 4 As at 2.62 Å, 6 Li at 3.03 Å
   As (0.750, 0.750, 0.250): 4 Mn at 2.62 Å, 4 Li at 2.62 Å
b) P4/nmm, 55.3 Å³ per formula unit, relative energy 0.0 kJ/mol; a = 4.248 Å, c = 6.125 Å; origin choice 2
   Li (0.750, 0.250, 0.500): 4 As at 2.64 Å, 4 Li at 3.00 Å, 2 Mn at 3.06 Å
   Mn (0.750, 0.250, 0.000): 4 As at 2.59 Å, 4 Mn at 3.00 Å, 2 Li at 3.06 Å
   As (0.250, 0.250, 0.757): 4 Mn at 2.59 Å, 4 Li at 2.64 Å

## Polymorphs of LiMnB2O5 (±7 meV/atom)

A) P2_1/c, 85.4 Å³ per formula unit, relative energy 0 meV/atom; a = 6.793 Å, b = 9.030 Å, c = 5.810 Å, β = 106.6 °
   Li: 5 O at 2.04–2.42 Å
   Mn: 6 O at 1.87–2.36 Å
   B: 3 O at 1.36–1.39 Å
   O: 1 to 2 B at 1.36–1.39 Å, 0 to 2 Mn at 1.87–2.36 Å, 0 to 2 Li at 2.04–2.42 Å

B) P-1, 92.3 Å³ per formula unit, relative energy 53 meV/atom; a = 6.673 Å, b = 7.127 Å, c = 9.307 Å, α = 100.6 °, β = 101.4 °, γ = 116.5 °
   Li: 4 to 5 O at 1.93–2.43 Å
   Mn: 5 O at 1.85–2.08 Å
   B: 3 O at 1.33–1.40 Å
   O: 1 to 2 B at 1.33–1.40 Å, 0 to 2 Mn at 1.85–2.08 Å, 0 to 1 Li at 1.93–2.43 Å

C) P2_1/c, 85.0 Å³ per formula unit, relative energy 35 meV/atom; a = 11.592 Å, b = 11.145 Å, c = 5.361 Å, β = 100.8 °
   Li: 4 to 5 O at 2.01–2.45 Å
   Mn: 6 O at 1.88–2.34 Å
   B: 3 O at 1.34–1.41 Å
   O: 1 to 2 B at 1.34–1.41 Å, 0 to 2 Mn at 1.88–2.34 Å, 0 to 2 Li at 2.01–2.45 Å

## Polymorphs of LiMnBO3 (±4 kJ/mol)

a) P2_1/c, 59.5 Å³ per formula unit, relative energy 1.9 kJ/mol; a = 10.359 Å, b = 8.937 Å, c = 10.284 Å, β = 91.8 °
   Li: 4 O at 1.86–2.03 Å
   Mn: 5 O at 2.05–2.30 Å
   B: 3 O at 1.37–1.39 Å
   O: 1 B at 1.37–1.39 Å, 1 to 2 Li at 1.86–2.03 Å, 1 to 2 Mn at 2.05–2.30 Å

b) P2_1/c, 69.2 Å³ per formula unit, relative energy 41.9 kJ/mol; a = 5.361 Å, b = 8.073 Å, c = 6.971 Å, β = 113.5 °
   Li: 4 O at 1.90–2.07 Å
   Mn: 4 O at 1.99–2.10 Å
   B: 3 O at 1.35–1.40 Å
   O: 1 B at 1.35–1.40 Å, 1 to 2 Li at 1.90–2.07 Å, 1 to 2 Mn at 1.99–2.10 Å

c) Pbca, 53.6 Å³ per formula unit, relative energy 33.3 kJ/mol; a = 5.703 Å, b = 13.002 Å, c = 5.788 Å
   Li: 6 O at 1.96–2.22 Å
   Mn: 7 O at 2.17–2.41 Å
   B: 3 O at 1.36–1.39 Å
   O: 1 B at 1.36–1.39 Å, 1 to 3 Mn at 2.17–2.41 Å, 1 to 4 Li at 1.96–2.22 Å

d) P-1, 60.3 Å³ per formula unit, relative energy 3.0 kJ/mol; a = 5.118 Å, b = 5.173 Å, c = 5.888 Å, α = 90.5 °, β = 113.6 °, γ = 119.2 °
   Li: 4 O at 1.89–2.02 Å
   Mn: 5 O at 2.07–2.30 Å
   B: 3 O at 1.37–1.39 Å
   O: 1 B at 1.37–1.39 Å, 1 to 2 Li at 1.89–2.02 Å, 1 to 2 Mn at 2.07–2.30 Å

e) Cc, 59.5 Å³ per formula unit, relative energy 2.0 kJ/mol; a = 5.180 Å, b = 8.940 Å, c = 10.277 Å, β = 91.8 °
   Li: 4 O at 1.86–2.03 Å
   Mn: 5 O at 2.06–2.24 Å
   B: 3 O at 1.37–1.39 Å
   O: 1 B at 1.37–1.39 Å, 1 to 2 Li at 1.86–2.03 Å, 1 to 2 Mn at 2.06–2.24 Å

f) P-6, 59.8 Å³ per formula unit, relative energy 0.0 kJ/mol; a = 8.135 Å, c = 3.128 Å
   Li: 4 O at 1.93–1.97 Å
   Mn: 5 O at 2.07–2.16 Å
   B: 3 O at 1.38 Å
   O: 1 B at 1.38 Å, 1 to 2 Li at 1.93–1.97 Å, 1 to 2 Mn at 2.07–2.16 Å